## Crystal structure (computed, machine-learned potential, ±0.07 eV per atom)

K3NpH2O6
Space group Pccn (No. 56), 48 atoms in the conventional cell
Cell: a = 9.909 Å, b = 10.817 Å, c = 6.595 Å
K ×8 at 0.5868 0.1558 0.4916
K ×4 at 0.2500 0.2500 0.5875
Np ×4 at 0.5000 0.5000 0.5000
H ×8 at 0.2913 0.4779 0.7976
O ×8 at 0.5613 0.6390 0.6497
O ×8 at 0.6459 0.4015 0.5982
O ×8 at 0.3777 0.4375 0.7808
Volume 176.7 Å³ per formula unit, formation energy -25.52 eV per formula unit